# Relaxed crystal structures (calculated, ±0.05 eV per atom)

### Tb3Pt2Ga9
Space group Immm (No. 71), 28 atoms in the conventional cell
Cell: a = 4.178 Å, b = 9.897 Å, c = 12.182 Å
Tb ×2 at 0.0000 0.5000 0.0000
Tb ×4 at 0.0000 0.5000 0.3201
Ga ×2 at 0.5000 0.5000 0.5000
Ga ×8 at 0.5000 0.6260 0.8330
Ga ×8 at 0.5000 0.7210 0.6298
Pt ×4 at 0.0000 0.2771 0.5000
Volume 251.8 Å³ per formula unit, formation energy -11.01 eV per formula unit

### CeY4S7
Space group Cm (No. 8), 24 atoms in the conventional cell
Cell: a = 12.938 Å, b = 3.805 Å, c = 11.611 Å, β = 104.59 °
Ce ×2 at 0.1117 0.0000 0.4193
Y ×2 at 0.2995 0.0000 0.1845
Y ×2 at 0.1994 0.5000 0.8132
Y ×2 at 0.3876 0.5000 0.5827
Y ×2 at 0.4988 0.5000 0.9971
S ×2 at 0.4539 0.5000 0.2080
S ×2 at 0.0435 0.0000 0.7856
S ×2 at 0.2617 0.0000 0.6533
S ×2 at 0.2502 0.5000 0.3505
S ×2 at 0.1569 0.5000 0.0500
S ×2 at 0.3405 0.0000 0.9485
S ×2 at 0.4966 0.0000 0.5071
Volume 276.6 Å³ per formula unit, formation energy -28.73 eV per formula unit

### ZrVCu
Space group Amm2 (No. 38), 24 atoms in the conventional cell
Cell: a = 8.341 Å, b = 5.096 Å, c = 8.978 Å
Zr ×4 at 0.3148 0.5000 0.1742
Zr ×4 at 0.1911 0.0000 0.3366
V ×2 at 0.5000 0.0000 0.1624
V ×4 at 0.0000 0.7408 0.0838
V ×2 at 0.0000 0.5000 0.3225
Cu ×4 at 0.2544 0.5000 0.4997
Cu ×4 at 0.5000 0.7546 0.4134
Volume 47.7 Å³ per formula unit, formation energy -0.09 eV per formula unit